Mixtures of solids and their lowest-energy products at 0 K (calculated, machine-learned potential)

CdSe + Zn -> Cd + ZnSe   -8 ± 3 kcal/mol
MoO2 + CO2: no products of lower energy found
Ho2S3 + Sn: no products of lower energy found
InF3 + BiF3: no products of lower energy found


CdSe + Sn: no products of lower energy found

2 EuF3 + Be ⟶ BeF2 + 2 EuF2
Formation energies (eV): EuF3 −16.67; Be 0.00; BeF2 −10.73; EuF2 −12.49.
ΔE = 1×(−10.73) + 2×(−12.49) − 2×(−16.67) − 1×(0.00) = −2.37 ± 0.18 eV

4 FeCl3 + 3 Pb ⟶ Fe + 3 FeCl2 + 3 PbCl2
Formation energies (eV): FeCl3 −4.242; Pb 0.000; Fe 0.000; FeCl2 −3.579; PbCl2 −3.717.
ΔE = 1×(0.000) + 3×(−3.579) + 3×(−3.717) − 4×(−4.242) − 3×(0.000) ≈ −4.92 ± 0.4 eV

BeSe + As2Se3: no products of lower energy found

BeTe + Sn: no products of lower energy found

2 LuI3 + 3 Sr ⟶ 2 Lu + 3 SrI2
Formation energies (eV): LuI3 −5.7799; Sr 0.0000; Lu 0.0000; SrI2 −5.8848.
ΔE = 2×(0.0000) + 3×(−5.8848) − 2×(−5.7799) − 3×(0.0000) ≈ −6.09 ± 0.2 eV


Median bond lengths in relaxed crystals

| bond | neighbours | average length, median (Å) | average length, middle 80% (Å) | crystals | example |
| --- | --- | --- | --- | --- | --- |
| Cd(II)–Se | 4 | 2.63 | 2.59–2.76 | 29 | ZnCdSe2 |


Relaxed crystal structure (±0.03 eV per atom)

Cd3Se4
Space group P1 (No. 1), 28 atoms in the conventional cell
Cell: a = 8.155 Å, b = 8.760 Å, c = 11.308 Å, α = 68.90 °, β = 77.81 °, γ = 85.15 °
Cd ×1 at 0.8288 0.7773 0.4885; neighbours 4 Se at 2.57–2.70 Å
Cd ×1 at 0.3801 0.7389 0.4364; neighbours 5 Se at 2.66–2.77 Å
Cd ×1 at 0.4539 0.6610 0.7786; neighbours 5 Se at 2.66–3.04 Å
Cd ×1 at 0.0018 0.4179 0.7405; neighbours 5 Se at 2.67–2.97 Å
Cd ×1 at 0.1531 0.3419 0.0807; neighbours 4 Se at 2.52–2.68 Å
Cd ×1 at 0.7074 0.3118 0.0772; neighbours 4 Se at 2.61–2.67 Å
Cd ×1 at 0.9212 0.3105 0.4123; neighbours 4 Se at 2.56–2.87 Å
Cd ×1 at 0.4034 0.2291 0.4470; neighbours 5 Se at 2.59–2.97 Å
Cd ×1 at 0.2072 0.7331 0.1323; neighbours 5 Se at 2.60–3.07 Å
Cd ×1 at 0.6817 0.7872 0.1368; neighbours 5 Se at 2.64–2.96 Å
Cd ×1 at 0.4942 0.1362 0.8406; neighbours 5 Se at 2.65–3.16 Å
Cd ×1 at 0.0632 0.9232 0.7418; neighbours 4 Se at 2.65–2.74 Å
Se ×1 at 0.9207 0.8701 0.2336; neighbours 1 Se at 2.40 Å, 3 Cd at 2.65–2.76 Å
Se ×1 at 0.3998 0.9704 0.1968; neighbours 1 Se at 2.40 Å, 3 Cd at 2.72–3.07 Å
Se ×1 at 0.6096 0.5294 0.5652; neighbours 1 Se at 2.40 Å, 3 Cd at 2.70–3.04 Å
Se ×1 at 0.0864 0.7304 0.5945; neighbours 4 Cd at 2.57–2.74 Å
Se ×1 at 0.7817 0.1861 0.8948; neighbours 3 Cd at 2.61–2.67 Å
Se ×1 at 0.9086 0.1425 0.2381; neighbours 1 Se at 2.40 Å, 3 Cd at 2.65–2.87 Å
Se ×1 at 0.4044 0.2370 0.2107; neighbours 1 Se at 2.40 Å, 3 Cd at 2.61–2.68 Å
Se ×1 at 0.5353 0.9042 0.5471; neighbours 4 Cd at 2.61–2.87 Å
Se ×1 at 0.2770 0.3862 0.8471; neighbours 4 Cd at 2.52–2.71 Å
Se ×1 at 0.7335 0.5826 0.8743; neighbours 1 Se at 2.40 Å, 3 Cd at 2.63–2.97 Å
Se ×1 at 0.9448 0.5306 0.1844; neighbours 4 Cd at 2.58–2.96 Å
Se ×1 at 0.4324 0.5732 0.2640; neighbours 4 Cd at 2.60–2.97 Å
Se ×1 at 0.6264 0.2509 0.5738; neighbours 1 Se at 2.40 Å, 3 Cd at 2.60–2.81 Å
Se ×1 at 0.1059 0.2320 0.5828; neighbours 4 Cd at 2.56–2.79 Å
Se ×1 at 0.2954 0.8811 0.8833; neighbours 4 Cd at 2.61–2.71 Å
Se ×1 at 0.7603 0.8473 0.8857; neighbours 1 Se at 2.40 Å, 3 Cd at 2.64–3.16 Å
Volume 184.2 Å³ per formula unit, formation energy -3.63 eV per formula unit